# Relaxed crystal structures (computed, ±0.7 kcal/mol per atom)

### KMg14GaO16
Space group Pmmm (No. 47), 32 atoms in the conventional cell
Cell: a = 4.321 Å, b = 8.412 Å, c = 8.508 Å
K ×1 at 0.5000 0.5000 0.0000; neighbours 6 O at 2.16–2.37 Å
Mg ×1 at 0.5000 0.5000 0.5000; neighbours 6 O at 1.92–2.17 Å
Mg ×1 at 0.5000 0.0000 0.5000; neighbours 6 O at 2.04–2.16 Å
Mg ×2 at 0.0000 0.2533 0.0000; neighbours 6 O at 2.07–2.18 Å
Mg ×2 at 0.0000 0.2514 0.5000; neighbours 6 O at 2.09–2.16 Å
Mg ×2 at 0.0000 0.5000 0.7476; neighbours 6 O at 2.11–2.17 Å
Mg ×2 at 0.0000 0.0000 0.7481; neighbours 6 O at 2.09–2.16 Å
Mg ×4 at 0.5000 0.2525 0.7447; neighbours 6 O at 2.08–2.19 Å
Ga ×1 at 0.5000 0.0000 0.0000; neighbours 6 O at 1.84–2.16 Å
O ×2 at 0.5000 0.5000 0.7256; neighbours 5 Mg at 1.92–2.17 Å, 1 K at 2.33 Å
O ×2 at 0.5000 0.0000 0.7538; neighbours 1 Ga at 2.09 Å, 5 Mg at 2.13–2.16 Å
O ×4 at 0.0000 0.2485 0.7508; neighbours 6 Mg at 2.09–2.16 Å
O ×1 at 0.0000 0.5000 0.0000; neighbours 4 Mg at 2.07–2.15 Å, 2 K at 2.16 Å
O ×1 at 0.0000 0.0000 0.0000; neighbours 4 Mg at 2.13 Å, 2 Ga at 2.16 Å
O ×1 at 0.0000 0.5000 0.5000; neighbours 6 Mg at 2.09–2.16 Å
O ×1 at 0.0000 0.0000 0.5000; neighbours 6 Mg at 2.11–2.16 Å
O ×2 at 0.5000 0.2184 0.0000; neighbours 1 Ga at 1.84 Å, 4 Mg at 2.18 Å, 1 K at 2.37 Å
O ×2 at 0.5000 0.2425 0.5000; neighbours 6 Mg at 2.04–2.17 Å
Volume 309.3 Å³ per formula unit, formation energy -2121 kcal/mol

---

### KMg6GaO8
Space group P4/mmm (No. 123), 16 atoms in the conventional cell
Cell: a = 4.429 Å, c = 8.373 Å
K ×1 at 0.5000 0.5000 0.0000; neighbours 6 O at 2.21–2.38 Å
Mg ×1 at 0.0000 0.0000 0.0000; neighbours 6 O at 2.12–2.21 Å
Mg ×1 at 0.0000 0.0000 0.5000; neighbours 6 O at 2.06–2.21 Å
Mg ×4 at 0.5000 0.0000 0.2447; neighbours 6 O at 2.05–2.24 Å
Ga ×1 at 0.5000 0.5000 0.5000; neighbours 6 O at 1.80–2.21 Å
O ×2 at 0.5000 0.5000 0.2846; neighbours 1 Ga at 1.80 Å, 4 Mg at 2.24 Å, 1 K at 2.38 Å
O ×2 at 0.0000 0.0000 0.2536; neighbours 6 Mg at 2.06–2.22 Å
O ×2 at 0.5000 0.0000 0.0000; neighbours 4 Mg at 2.05–2.21 Å, 2 K at 2.21 Å
O ×2 at 0.5000 0.0000 0.5000; neighbours 4 Mg at 2.14–2.21 Å, 2 Ga at 2.21 Å
Volume 164.2 Å³ per formula unit, formation energy -952 kcal/mol
Same arrangement of atoms: Mg6CrNbO8, CaMg6CrO8, CaMg6NiO8, LiMg6GaO8

---

### KMg6GaO8
Space group Pm (No. 6), 16 atoms in the conventional cell
Cell: a = 4.406 Å, b = 8.470 Å, c = 4.440 Å, β = 90.82 °
K ×1 at 0.9753 0.0000 0.9698; neighbours 8 O at 2.20–3.47 Å
Mg ×1 at 0.0024 0.5000 0.0018; neighbours 6 O at 1.90–2.24 Å
Mg ×1 at 0.5041 0.5000 0.5049; neighbours 6 O at 2.20–2.26 Å
Mg ×2 at 0.9999 0.7479 0.4943; neighbours 6 O at 2.10–2.30 Å
Mg ×2 at 0.4971 0.7477 0.9999; neighbours 6 O at 2.10–2.29 Å
Ga ×1 at 0.4572 0.0000 0.4550; neighbours 4 O at 1.84–2.01 Å
O ×2 at 0.0069 0.7249 0.0099; neighbours 5 Mg at 1.90–2.30 Å, 1 K at 2.34 Å
O ×2 at 0.5117 0.7670 0.5141; neighbours 1 Ga at 2.01 Å, 5 Mg at 2.16–2.29 Å, 1 K at 3.47 Å
O ×1 at 0.0369 0.0000 0.4783; neighbours 1 Ga at 1.86 Å, 2 Mg at 2.14 Å, 2 K at 2.20–2.27 Å
O ×1 at 0.0050 0.5000 0.5067; neighbours 6 Mg at 2.10–2.24 Å
O ×1 at 0.4830 0.0000 0.0411; neighbours 1 Ga at 1.84 Å, 2 Mg at 2.15 Å, 2 K at 2.20–2.25 Å
O ×1 at 0.5049 0.5000 0.0060; neighbours 6 Mg at 2.10–2.22 Å
Volume 165.7 Å³ per formula unit, formation energy -940 kcal/mol

---

### K3GaO3
Space group C2/m (No. 12), 28 atoms in the conventional cell
Cell: a = 7.074 Å, b = 11.016 Å, c = 6.426 Å, β = 101.83 °
K ×4 at 0.6267 0.0000 0.8524; neighbours 5 O at 2.52–2.84 Å
K ×4 at 0.5000 0.7595 0.5000; neighbours 6 O at 2.72–3.16 Å
K ×4 at 0.5000 0.6919 0.0000; neighbours 6 O at 2.66–3.03 Å
Ga ×4 at 0.8293 0.0000 0.3530; neighbours 4 O at 1.83–1.92 Å
O ×8 at 0.7071 0.8631 0.2344; neighbours 1 Ga at 1.83 Å, 6 K at 2.66–2.87 Å
O ×4 at 0.9018 0.0000 0.6577; neighbours 2 Ga at 1.92 Å, 5 K at 2.52–3.16 Å
Volume 122.5 Å³ per formula unit, formation energy -302 kcal/mol


# Crystal structures of KMg14Ga (±7 meV/atom)

a) P-6m2, 380.7 Å³ per formula unit, energy above the lowest 10 meV/atom
   K: 12 Mg at 3.24–3.38 Å
   Mg: 10 to 12 Mg at 3.08–3.35 Å, 0 to 2 K at 3.24–3.38 Å, 0 to 2 Ga at 3.08–3.24 Å
   Ga: 12 Mg at 3.08–3.24 Å

b) Amm2, 379.6 Å³ per formula unit, energy above the lowest 0 meV/atom
   K: 10 Mg at 3.23–3.32 Å, 2 Ga at 3.24 Å
   Mg: 8 to 12 Mg at 3.09–3.33 Å, 0 to 1 Ga at 2.99–3.21 Å, 0 to 2 K at 3.23–3.32 Å
   Ga: 8 Mg at 2.99–3.21 Å, 2 K at 3.24 Å